Relaxed crystal structure (computed, ±5 kJ/mol per atom)

TiV2Re
Space group Fm-3m (No. 225), 16 atoms in the conventional cell
Cell: a = 6.120 Å
Ti ×4 at 0.0000 0.5000 0.5000
V ×8 at 0.2500 0.7500 0.2500
Re ×4 at 0.0000 0.0000 0.5000
Volume 57.3 Å³ per formula unit, formation energy -70 kJ/mol
Same arrangement of atoms: Hf2NbIr, LiRuIn2, Tm2RuPd, YAu2Ga